Relaxed crystal structures (computed, machine-learned potential, ±5 kJ/mol per atom)

RbLuMo2O8
Space group C2/c (No. 15), 48 atoms in the conventional cell
Cell: a = 10.522 Å, b = 10.202 Å, c = 7.588 Å, β = 130.75 °
Rb ×4 at 0.5000 0.6941 0.7500; neighbours 12 O at 2.76–3.23 Å
Lu ×4 at 0.5000 0.2690 0.7500; neighbours 8 O at 2.21–2.62 Å
Mo ×8 at 0.3040 0.9995 0.7623; neighbours 6 O at 1.74–2.38 Å
O ×8 at 0.3114 0.9221 0.5642; neighbours 2 Mo at 1.74–2.38 Å, 2 Rb at 2.76 Å
O ×8 at 0.7739 0.1589 0.8766; neighbours 1 Mo at 1.82 Å, 2 Lu at 2.33–2.62 Å, 1 Rb at 3.11 Å
O ×8 at 0.5241 0.1095 0.9681; neighbours 2 Mo at 1.97–2.08 Å, 1 Lu at 2.21 Å, 1 Rb at 3.06 Å
O ×8 at 0.1269 0.9213 0.6964; neighbours 1 Mo at 1.77 Å, 1 Lu at 2.25 Å, 2 Rb at 2.96–3.23 Å
Volume 154.3 Å³ per formula unit, formation energy -2960 kJ/mol

---

LiMgO3
Space group P1 (No. 1), 5 atoms in the conventional cell
Cell: a = 3.963 Å, b = 3.990 Å, c = 4.084 Å, α = 89.38 °, β = 81.66 °, γ = 62.97 °
Li ×1 at 0.4919 0.9372 0.9728; neighbours 5 O at 1.98–2.08 Å
Mg ×1 at 0.3616 0.5013 0.4968; neighbours 6 O at 2.02–2.06 Å
O ×1 at 0.3653 0.4981 0.9935; neighbours 2 Li at 2.03–2.06 Å, 2 Mg at 2.03–2.05 Å
O ×1 at 0.8047 0.6134 0.5707; neighbours 1 O at 1.50 Å, 1 Li at 1.98 Å, 2 Mg at 2.02–2.06 Å
O ×1 at 0.4764 0.9500 0.4663; neighbours 1 O at 1.50 Å, 2 Li at 2.01–2.08 Å, 2 Mg at 2.04 Å
Volume 56.8 Å³ per formula unit, formation energy -729 kJ/mol

---

Na6Mg4Ta4Si5S7O48
Space group P1 (No. 1), 222 atoms in the conventional cell
Cell: a = 8.767 Å, b = 15.113 Å, c = 22.137 Å, α = 90.35 °, β = 90.21 °, γ = 90.03 °
Na: neighbours 4 to 8 O at 2.18–3.04 Å
Mg: neighbours 5 to 6 O at 1.87–2.32 Å
Ta: neighbours 6 O at 1.80–2.24 Å
Si: neighbours 4 O at 1.54–1.75 Å
S: neighbours 4 O at 1.42–1.53 Å
O: neighbours 0 to 1 Si at 1.54–1.75 Å, 0 to 1 Ta at 1.80–2.24 Å, 0 to 3 Na at 2.18–3.04 Å, 0 to 1 S at 1.42–1.53 Å, 0 to 1 Mg at 1.87–2.32 Å
Volume 977.6 Å³ per formula unit, formation energy -17262 kJ/mol

---

MnOs3
Space group P6_3/mmc (No. 194), 8 atoms in the conventional cell
Cell: a = 5.374 Å, c = 4.238 Å
Mn ×2 at 0.6667 0.3333 0.2500; neighbours 12 Os at 2.61–2.69 Å
Os ×6 at 0.8304 0.1696 0.7500; neighbours 4 Mn at 2.61–2.69 Å, 8 Os at 2.64–2.73 Å
Volume 53.0 Å³ per formula unit, formation energy 8 kJ/mol

### La3IrO7
Space group C2/c (No. 15), 44 atoms in the conventional cell
Cell: a = 11.185 Å, b = 7.435 Å, c = 7.595 Å, β = 90.07 °
La ×4 at 0.0000 0.0000 0.5000; neighbours 8 O at 2.40–2.80 Å
La ×8 at 0.7797 0.6845 0.2459; neighbours 9 O at 2.31–3.37 Å
Ir ×4 at 0.0000 0.5000 0.5000; neighbours 6 O at 1.94–2.01 Å
O ×8 at 0.8754 0.6758 0.5426; neighbours 1 Ir at 1.94 Å, 4 La at 2.49–3.27 Å
O ×8 at 0.8758 0.3128 0.4574; neighbours 1 Ir at 1.99 Å, 4 La at 2.44–3.37 Å
O ×8 at 0.3695 0.4690 0.2503; neighbours 4 La at 2.31–2.41 Å
O ×4 at 0.0000 0.5893 0.2500; neighbours 2 Ir at 2.01 Å, 2 La at 2.56 Å
Volume 157.9 Å³ per formula unit, formation energy -3021 kJ/mol

---

### Sr4MgFe2S2O6
Space group P4mm (No. 99), 15 atoms in the conventional cell
Cell: a = 3.845 Å, c = 16.662 Å
Sr ×1 at 0.0000 0.0000 0.0504; neighbours 5 S at 2.73–3.01 Å
Sr ×1 at 0.5000 0.5000 0.8192; neighbours 4 O at 2.63 Å, 4 S at 2.94 Å
Sr ×1 at 0.0000 0.0000 0.4432; neighbours 9 O at 2.29–3.01 Å
Sr ×1 at 0.5000 0.5000 0.6059; neighbours 9 O at 2.61–2.75 Å
Mg ×1 at 0.0000 0.0000 0.2526; neighbours 4 O at 2.11 Å
Fe ×1 at 0.5000 0.5000 0.3298; neighbours 5 O at 1.90–1.97 Å
Fe ×1 at 0.0000 0.0000 0.7007; neighbours 5 O at 1.93–2.00 Å
S ×1 at 0.5000 0.5000 0.1285; neighbours 4 Sr at 3.01 Å
S ×1 at 0.0000 0.0000 0.8863; neighbours 5 Sr at 2.73–2.94 Å
O ×2 at 0.0000 0.5000 0.3044; neighbours 2 Fe at 1.97 Å, 2 Mg at 2.11 Å, 2 Sr at 3.01 Å
O ×2 at 0.5000 0.0000 0.7117; neighbours 2 Fe at 1.93 Å, 4 Sr at 2.61–2.63 Å
O ×1 at 0.5000 0.5000 0.4436; neighbours 1 Fe at 1.90 Å, 5 Sr at 2.70–2.72 Å
O ×1 at 0.0000 0.0000 0.5807; neighbours 1 Fe at 2.00 Å, 5 Sr at 2.29–2.75 Å
Volume 246.3 Å³ per formula unit, formation energy -3414 kJ/mol

---

### KCeZr4O12
Space group Cm (No. 8), 36 atoms in the conventional cell
Cell: a = 7.966 Å, b = 8.138 Å, c = 8.199 Å, β = 92.74 °
K ×2 at 0.5042 0.5000 0.5334; neighbours 10 O at 2.49–3.51 Å
Ce ×2 at 0.0011 0.5000 0.9611; neighbours 11 O at 2.28–3.36 Å
Zr ×4 at 0.7366 0.7306 0.2575; neighbours 6 O at 1.96–2.29 Å
Zr ×4 at 0.7619 0.7557 0.7395; neighbours 6 O at 2.00–2.23 Å
O ×4 at 0.9885 0.6941 0.1946; neighbours 2 Zr at 2.11 Å, 1 Ce at 2.49 Å
O ×4 at 0.0151 0.2561 0.7976; neighbours 2 Zr at 2.04 Å, 1 Ce at 2.40 Å, 1 K at 3.00 Å
O ×2 at 0.2397 0.5000 0.1789; neighbours 2 Zr at 2.29 Å, 1 Ce at 2.54 Å, 1 K at 3.51 Å
O ×2 at 0.6716 0.5000 0.2849; neighbours 2 Zr at 1.96 Å, 1 K at 2.49 Å
O ×2 at 0.7836 0.5000 0.7477; neighbours 2 Zr at 2.09 Å, 1 Ce at 2.40 Å, 1 K at 2.77 Å
O ×2 at 0.2381 0.5000 0.8159; neighbours 2 Zr at 2.10 Å, 1 Ce at 2.28 Å, 1 K at 3.21 Å
O ×4 at 0.7753 0.6867 0.0035; neighbours 2 Zr at 2.15–2.23 Å, 2 Ce at 2.39–3.36 Å
O ×4 at 0.2596 0.2821 0.4964; neighbours 2 Zr at 2.00 Å, 2 K at 2.64–3.09 Å
Volume 265.5 Å³ per formula unit, formation energy -5124 kJ/mol

---

### Li2FeTeO6
Space group P1 (No. 1), 10 atoms in the conventional cell
Cell: a = 4.936 Å, b = 4.986 Å, c = 5.188 Å, α = 62.03 °, β = 89.94 °, γ = 61.83 °
Li ×1 at 0.2762 0.4470 0.8519; neighbours 6 O at 1.92–2.40 Å
Li ×1 at 0.7893 0.4190 0.3769; neighbours 6 O at 1.95–2.21 Å
Fe ×1 at 0.0058 0.9886 0.0115; neighbours 6 O at 1.82–2.14 Å
Te ×1 at 0.5006 0.9983 0.5048; neighbours 6 O at 1.86–1.98 Å
O ×1 at 0.3882 0.4777 0.2335; neighbours 1 Te at 1.90 Å, 2 Li at 1.95–2.15 Å, 1 Fe at 2.02 Å
O ×1 at 0.1182 0.1435 0.2246; neighbours 1 Fe at 1.83 Å, 1 Te at 1.98 Å, 2 Li at 2.01–2.24 Å
O ×1 at 0.7420 0.8855 0.2283; neighbours 1 Fe at 1.82 Å, 2 Li at 1.97–2.40 Å, 1 Te at 1.98 Å
O ×1 at 0.2314 0.1472 0.7344; neighbours 1 Te at 1.91 Å, 1 Fe at 1.92 Å, 2 Li at 1.96–2.21 Å
O ×1 at 0.8773 0.8965 0.7306; neighbours 1 Fe at 1.91 Å, 1 Te at 1.91 Å, 2 Li at 1.95–2.19 Å
O ×1 at 0.6065 0.5256 0.7104; neighbours 1 Te at 1.86 Å, 2 Li at 1.92–2.12 Å, 1 Fe at 2.14 Å
Volume 95.4 Å³ per formula unit, formation energy -1491 kJ/mol

---

### ReCN2SCl3O2
Space group Pc (No. 7), 40 atoms in the conventional cell
Cell: a = 6.236 Å, b = 10.861 Å, c = 12.851 Å, β = 90.05 °
Re ×2 at 0.7492 0.1802 0.2544; neighbours 2 O at 1.66–2.09 Å, 3 Cl at 2.26–2.29 Å
Re ×2 at 0.2515 0.3199 0.7532; neighbours 2 O at 1.66–2.10 Å, 3 Cl at 2.26–2.29 Å
C ×2 at 0.6835 0.4519 0.4730; neighbours 2 N at 1.16–1.33 Å
C ×2 at 0.3155 0.0491 0.9728; neighbours 2 N at 1.16–1.33 Å
S ×2 at 0.2896 0.4704 0.4349; neighbours 1 O at 1.48 Å, 1 N at 1.54 Å
S ×2 at 0.7092 0.0310 0.9349; neighbours 1 O at 1.48 Å, 1 N at 1.54 Å
N ×2 at 0.8360 0.4075 0.5095; neighbours 1 C at 1.16 Å
N ×2 at 0.1632 0.0937 0.0091; neighbours 1 C at 1.16 Å
N ×2 at 0.5248 0.5102 0.4246; neighbours 1 C at 1.33 Å, 1 S at 1.54 Å
N ×2 at 0.4742 0.9905 0.9247; neighbours 1 C at 1.33 Å, 1 S at 1.54 Å
Cl ×2 at 0.7326 0.2771 0.0964; neighbours 1 Re at 2.29 Å
Cl ×2 at 0.2701 0.2239 0.5949; neighbours 1 Re at 2.29 Å
Cl ×2 at 0.6235 0.0068 0.1757; neighbours 1 Re at 2.28 Å
Cl ×2 at 0.3749 0.4944 0.6755; neighbours 1 Re at 2.28 Å
Cl ×2 at 0.0923 0.2448 0.2704; neighbours 1 Re at 2.26 Å
Cl ×2 at 0.9092 0.2538 0.7683; neighbours 1 Re at 2.26 Å
O ×2 at 0.5657 0.2590 0.3195; neighbours 1 Re at 1.66 Å
O ×2 at 0.4357 0.2413 0.8183; neighbours 1 Re at 1.66 Å
O ×2 at 0.8372 0.0576 0.3728; neighbours 1 S at 1.48 Å, 1 Re at 2.09 Å
O ×2 at 0.1621 0.4414 0.8722; neighbours 1 S at 1.48 Å, 1 Re at 2.10 Å
Volume 217.6 Å³ per formula unit, formation energy -288 kJ/mol

---

### Nd2O5
Space group C2/c (No. 15), 28 atoms in the conventional cell
Cell: a = 12.660 Å, b = 5.615 Å, c = 5.864 Å, β = 113.02 °
Nd ×8 at 0.6097 0.7121 0.0602; neighbours 8 O at 2.28–2.61 Å
O ×8 at 0.8116 0.8082 0.2765; neighbours 1 O at 1.49 Å, 3 Nd at 2.43–2.54 Å
O ×4 at 0.0000 0.0525 0.2500; neighbours 4 Nd at 2.28–2.34 Å
O ×8 at 0.9022 0.6238 0.3253; neighbours 1 O at 1.49 Å, 3 Nd at 2.39–2.61 Å
Volume 95.9 Å³ per formula unit, formation energy -1783 kJ/mol

---

### K3NaCeC3O15
Space group P-1 (No. 2), 46 atoms in the conventional cell
Cell: a = 8.236 Å, b = 9.203 Å, c = 9.892 Å, α = 98.92 °, β = 103.19 °, γ = 106.69 °
K ×2 at 0.7081 0.7491 0.9971; neighbours 8 O at 2.57–2.97 Å
K ×2 at 0.5884 0.9798 0.3443; neighbours 9 O at 2.61–3.29 Å
K ×2 at 0.8419 0.6806 0.6099; neighbours 9 O at 2.70–3.31 Å
Na ×2 at 0.2134 0.5703 0.7309; neighbours 6 O at 2.24–2.68 Å
Ce ×2 at 0.1597 0.6402 0.1537; neighbours 10 O at 2.33–2.48 Å
C ×2 at 0.4881 0.5888 0.2483; neighbours 3 O at 1.25–1.31 Å
C ×2 at 0.1464 0.9453 0.1719; neighbours 3 O at 1.27–1.30 Å
C ×2 at 0.1947 0.7030 0.4535; neighbours 3 O at 1.26–1.30 Å
O ×2 at 0.9382 0.3814 0.0925; neighbours 1 O at 1.48 Å, 2 Ce at 2.34–2.43 Å, 1 Na at 2.42 Å, 1 K at 3.31 Å
O ×2 at 0.8519 0.4999 0.0682; neighbours 1 O at 1.48 Å, 1 Na at 2.31 Å, 2 Ce at 2.33–2.37 Å, 1 K at 2.97 Å
O ×2 at 0.3353 0.4838 0.2339; neighbours 1 C at 1.31 Å, 1 Ce at 2.41 Å, 2 K at 2.70–2.76 Å
O ×2 at 0.4782 0.6972 0.1797; neighbours 1 C at 1.30 Å, 1 Ce at 2.47 Å, 2 K at 2.63–2.90 Å
O ×2 at 0.6313 0.5850 0.3229; neighbours 1 C at 1.25 Å, 1 Na at 2.26 Å, 1 K at 2.82 Å
O ×2 at 0.2822 0.9096 0.1551; neighbours 1 C at 1.29 Å, 1 Ce at 2.39 Å, 1 K at 2.61 Å
O ×2 at 0.1440 0.0835 0.1806; neighbours 1 C at 1.27 Å, 2 K at 2.72–2.77 Å
O ×2 at 0.0153 0.8319 0.1798; neighbours 1 C at 1.30 Å, 1 Ce at 2.41 Å, 1 K at 2.57 Å
O ×2 at 0.3101 0.7904 0.4047; neighbours 1 C at 1.29 Å, 1 Ce at 2.48 Å, 2 K at 2.70–2.78 Å
O ×2 at 0.0735 0.5843 0.3592; neighbours 1 C at 1.30 Å, 1 Na at 2.26 Å, 1 Ce at 2.38 Å, 1 K at 2.76 Å
O ×2 at 0.1966 0.7303 0.5825; neighbours 1 C at 1.26 Å, 1 Na at 2.24 Å, 2 K at 2.62–2.91 Å
O ×2 at 0.5286 0.7132 0.6955; neighbours 1 Na at 2.68 Å, 3 K at 2.93–3.29 Å
O ×2 at 0.9301 0.9484 0.4849; neighbours 1 O at 1.20 Å, 2 K at 2.91–2.96 Å
O ×2 at 0.1298 0.9592 0.8046; neighbours 3 K at 2.82–2.99 Å
O ×2 at 0.5235 0.0656 0.0351; neighbours 1 O at 1.20 Å, 2 K at 2.90–3.24 Å
Volume 339.7 Å³ per formula unit, formation energy -3295 kJ/mol

---

### La2NiGa12
Space group P4/nbm (No. 125), 30 atoms in the conventional cell, origin choice 2
Cell: a = 6.033 Å, c = 15.453 Å
La ×4 at 0.2500 0.7500 0.2442; neighbours 16 Ga at 3.17–3.97 Å, 1 Ni at 3.77 Å, 4 La at 4.27 Å
Ga ×4 at 0.2500 0.2500 0.8189; neighbours 5 Ga at 2.46–2.62 Å, 4 La at 3.17 Å
Ga ×8 at 0.5006 0.4994 0.9172; neighbours 2 Ni at 2.48 Å, 7 Ga at 2.56–3.02 Å, 2 La at 3.28 Å
Ga ×4 at 0.7500 0.7500 0.3403; neighbours 5 Ga at 2.46–2.61 Å, 4 La at 3.36 Å
Ga ×8 at 0.5728 0.0728 0.5711; neighbours 4 Ga at 2.52–3.02 Å, 2 La at 3.23–3.97 Å
Ni ×2 at 0.2500 0.7500 0.0000; neighbours 8 Ga at 2.48 Å, 2 La at 3.77 Å
Volume 281.2 Å³ per formula unit, formation energy -716 kJ/mol
Same arrangement of atoms: La2PdGa12